## Crystal structures (computed, machine-learned potential, ±5 kJ/mol per atom)

### MgLuZn2
Space group Fm-3m (No. 225), 16 atoms in the conventional cell
Cell: a = 6.699 Å
Lu ×4 at 0.0000 0.5000 0.5000; neighbours 8 Zn at 2.90 Å, 6 Mg at 3.35 Å
Mg ×4 at 0.5000 0.5000 0.5000; neighbours 8 Zn at 2.90 Å, 6 Lu at 3.35 Å
Zn ×8 at 0.7500 0.7500 0.7500; neighbours 4 Mg at 2.90 Å, 4 Lu at 2.90 Å
Volume 75.2 Å³ per formula unit, formation energy −112 kJ/mol
Same arrangement of atoms: LiIrGe2, CaNdZn2, CaPrCd2, PuHg2In

### LuMn3
Space group Pm-3m (No. 221), 4 atoms in the conventional cell
Cell: a = 4.117 Å
Lu ×1 at 0.5000 0.5000 0.5000; neighbours 12 Mn at 2.91 Å, 6 Lu at 4.12 Å
Mn ×3 at 0.5000 0.0000 0.0000; neighbours 4 Lu at 2.91 Å, 8 Mn at 2.91 Å
Volume 69.8 Å³ per formula unit, formation energy 59 kJ/mol
Same arrangement of atoms: SmSn3, ScGa3, NdEr3, CeEr3

### LuMn5
Space group P6_3mc (No. 186), 12 atoms in the conventional cell
Cell: a = 5.030 Å, c = 8.191 Å
Lu ×2 at 0.3333 0.6667 0.2613; neighbours 16 Mn at 2.93–3.08 Å
Mn ×6 at 0.1708 0.3417 0.9483; neighbours 9 Mn at 2.45–2.94 Å, 3 Lu at 2.93–2.94 Å
Mn ×2 at 0.0000 0.0000 0.6948; neighbours 9 Mn at 2.51–2.95 Å, 3 Lu at 2.95 Å
Mn ×2 at 0.6667 0.3333 0.1350; neighbours 12 Mn at 2.93 Å, 4 Lu at 3.06–3.08 Å
Volume 89.7 Å³ per formula unit, formation energy 10 kJ/mol

### LuMn2O5
Space group Pbam (No. 55), 32 atoms in the conventional cell
Cell: a = 7.123 Å, b = 8.392 Å, c = 5.642 Å
Lu ×4 at 0.1353 0.1708 0.0000; neighbours 8 O at 2.29–2.43 Å
Mn ×4 at 0.0000 0.5000 0.2533; neighbours 6 O at 1.86–1.92 Å, 1 Mn at 2.78 Å
Mn ×4 at 0.4129 0.3486 0.5000; neighbours 5 O at 1.90–1.99 Å
O ×4 at 0.0000 0.0000 0.2683; neighbours 2 Mn at 1.93 Å, 2 Lu at 2.30 Å
O ×4 at 0.1655 0.4420 0.0000; neighbours 2 Mn at 1.92 Å, 2 Lu at 2.29–2.39 Å
O ×4 at 0.1505 0.4291 0.5000; neighbours 3 Mn at 1.86–1.99 Å
O ×8 at 0.3910 0.2062 0.2398; neighbours 2 Mn at 1.90 Å, 2 Lu at 2.29–2.43 Å
Volume 84.3 Å³ per formula unit, formation energy −2056 kJ/mol